Crystal structures (computed, ±5 kJ/mol per atom)

K3H2GeNO3
Space group P-1 (No. 2), 20 atoms in the conventional cell
Cell: a = 6.334 Å, b = 6.628 Å, c = 7.145 Å, α = 96.80 °, β = 102.10 °, γ = 91.82 °
K ×2 at 0.7637 0.0888 0.0285; neighbours 5 O at 2.61–2.85 Å, 1 N at 3.32 Å
K ×2 at 0.6516 0.1979 0.4831; neighbours 4 O at 2.61–2.75 Å, 3 N at 3.19–3.38 Å
K ×2 at 0.7185 0.5216 0.8695; neighbours 6 O at 2.76–3.53 Å, 1 N at 2.94 Å
Ge ×2 at 0.7898 0.7043 0.3076; neighbours 3 O at 1.75 Å, 1 N at 1.90 Å
H ×2 at 0.9002 0.8979 0.6328; neighbours 1 N at 1.02 Å
H ×2 at 0.9878 0.6687 0.6349; neighbours 1 N at 1.03 Å
N ×2 at 0.8563 0.7482 0.5819; neighbours 2 H at 1.02 Å, 1 Ge at 1.90 Å, 5 K at 2.94–3.38 Å
O ×2 at 0.5676 0.8494 0.2396; neighbours 1 Ge at 1.75 Å, 6 K at 2.61–3.53 Å
O ×2 at 0.9954 0.2185 0.7925; neighbours 1 Ge at 1.75 Å, 5 K at 2.65–3.01 Å
O ×2 at 0.7225 0.4443 0.2413; neighbours 1 Ge at 1.75 Å, 4 K at 2.61–2.76 Å
Volume 145.4 Å³ per formula unit, formation energy −1368 kJ/mol

---

K4H4GeN2O3
Space group P2_1/c (No. 14), 56 atoms in the conventional cell
Cell: a = 10.792 Å, b = 6.395 Å, c = 12.116 Å, β = 105.82 °
K ×4 at 0.3631 0.6081 0.3852; neighbours 5 O at 2.56–3.48 Å, 1 N at 2.86 Å
K ×4 at 0.4852 0.6226 0.1461; neighbours 6 O at 2.64–3.01 Å
K ×4 at 0.1454 0.6853 0.1012; neighbours 2 O at 2.65 Å, 5 N at 2.99–3.39 Å
K ×4 at 0.8019 0.6141 0.1742; neighbours 3 O at 2.69–3.00 Å, 3 N at 2.71–3.34 Å
Ge ×4 at 0.6982 0.6922 0.3991; neighbours 3 O at 1.74 Å, 1 N at 1.91 Å
H ×4 at 0.9320 0.6790 0.4398; neighbours 1 N at 1.02 Å
H ×4 at 0.8885 0.5512 0.5390; neighbours 1 N at 1.02 Å
H ×4 at 0.0159 0.6842 0.8238; neighbours 1 N at 1.02 Å
H ×4 at 0.0620 0.5834 0.3082; neighbours 1 N at 1.02 Å
N ×4 at 0.8726 0.6868 0.4924; neighbours 2 H at 1.02 Å, 1 Ge at 1.91 Å, 4 K at 2.82–3.39 Å
N ×4 at 0.0980 0.7279 0.3360; neighbours 2 H at 1.02 Å, 5 K at 2.71–3.34 Å
O ×4 at 0.6060 0.7370 0.9913; neighbours 1 Ge at 1.75 Å, 5 K at 2.66–2.85 Å
O ×4 at 0.6987 0.6187 0.7959; neighbours 1 Ge at 1.74 Å, 5 K at 2.56–3.01 Å
O ×4 at 0.3419 0.5524 0.6649; neighbours 1 Ge at 1.75 Å, 6 K at 2.64–3.48 Å
Volume 201.1 Å³ per formula unit, formation energy −1511 kJ/mol

---

K3HGe7O20
Space group Cm (No. 8), 62 atoms in the conventional cell
Cell: a = 10.829 Å, b = 10.779 Å, c = 7.636 Å, β = 90.39 °
K ×4 at 0.2629 0.7458 0.9808; neighbours 11 O at 2.88–3.19 Å
K ×2 at 0.0158 0.0000 0.4799; neighbours 10 O at 2.90–3.15 Å
Ge ×2 at 0.5178 0.0000 0.9743; neighbours 4 O at 1.73 Å
Ge ×4 at 0.2700 0.2492 0.4773; neighbours 4 O at 1.73 Å
Ge ×2 at 0.6518 0.0000 0.3434; neighbours 6 O at 1.82–1.97 Å
Ge ×2 at 0.3772 0.0000 0.3289; neighbours 6 O at 1.80–2.09 Å
Ge ×4 at 0.5236 0.1468 0.6186; neighbours 6 O at 1.80–2.13 Å
H ×2 at 0.3188 0.0000 0.6730; neighbours 1 O at 0.96 Å
O ×2 at 0.1694 0.0000 0.9741; neighbours 2 K at 2.92 Å
O ×2 at 0.7964 0.0000 0.8397; neighbours 2 K at 2.88 Å
O ×4 at 0.4731 0.6728 0.1948; neighbours 2 K at 2.90 Å
O ×2 at 0.6488 0.0000 0.1049; neighbours 2 Ge at 1.73–1.82 Å, 2 K at 3.08 Å
O ×4 at 0.7696 0.8797 0.3457; neighbours 2 Ge at 1.73–1.82 Å, 2 K at 3.10–3.13 Å
O ×2 at 0.3809 0.0000 0.0930; neighbours 2 Ge at 1.74–1.80 Å, 2 K at 3.14 Å
O ×4 at 0.2613 0.1204 0.3416; neighbours 2 Ge at 1.73–1.81 Å, 2 K at 3.11–3.15 Å
O ×4 at 0.5173 0.1368 0.8544; neighbours 2 Ge at 1.74–1.81 Å, 2 K at 3.06–3.19 Å
O ×4 at 0.3992 0.2583 0.6122; neighbours 2 Ge at 1.73–1.81 Å, 2 K at 3.07–3.19 Å
O ×4 at 0.6436 0.2617 0.6159; neighbours 2 Ge at 1.74–1.80 Å, 2 K at 3.07–3.09 Å
O ×2 at 0.3920 0.0000 0.6025; neighbours 1 H at 0.96 Å, 3 Ge at 2.09–2.13 Å
O ×2 at 0.6274 0.0000 0.5994; neighbours 3 Ge at 1.95–1.97 Å
O ×4 at 0.5125 0.8848 0.3685; neighbours 3 Ge at 1.94–1.96 Å
Volume 445.7 Å³ per formula unit, formation energy −4228 kJ/mol

---

K3H3GeS3O2
Space group P-1 (No. 2), 24 atoms in the conventional cell
Cell: a = 6.621 Å, b = 7.417 Å, c = 9.904 Å, α = 87.47 °, β = 82.17 °, γ = 69.62 °
K ×2 at 0.2395 0.6436 0.9419; neighbours 2 O at 2.94–2.97 Å, 5 S at 3.22–3.64 Å
K ×2 at 0.7492 0.2359 0.4421; neighbours 2 O at 2.80–2.83 Å, 5 S at 3.13–3.73 Å
K ×2 at 0.6089 0.8775 0.2273; neighbours 2 O at 2.76–2.88 Å, 5 S at 3.08–3.38 Å
Ge ×2 at 0.8054 0.6140 0.7251; neighbours 1 O at 1.83 Å, 3 S at 2.18 Å
H ×2 at 0.0645 0.0620 0.1711; neighbours 1 O at 0.98 Å
H ×2 at 0.0523 0.8768 0.2372; neighbours 1 O at 0.98 Å
H ×2 at 0.8550 0.5796 0.3744; neighbours 1 O at 0.98 Å
S ×2 at 0.7263 0.7720 0.9169; neighbours 1 Ge at 2.18 Å, 5 K at 3.13–3.64 Å
S ×2 at 0.2687 0.1979 0.4504; neighbours 1 Ge at 2.18 Å, 5 K at 3.28–3.38 Å
S ×2 at 0.6593 0.3912 0.7407; neighbours 1 Ge at 2.18 Å, 5 K at 3.08–3.73 Å
O ×2 at 0.0427 0.9968 0.7903; neighbours 2 H at 0.98 Å, 3 K at 2.76–2.94 Å
O ×2 at 0.1005 0.4974 0.7095; neighbours 1 H at 0.98 Å, 1 Ge at 1.83 Å, 3 K at 2.80–2.97 Å
Volume 225.8 Å³ per formula unit, formation energy −1483 kJ/mol

---

K3TbH2Ge3O10
Space group Pnma (No. 62), 76 atoms in the conventional cell
Cell: a = 13.648 Å, b = 13.545 Å, c = 6.040 Å
K ×4 at 0.6287 0.2500 0.4198; neighbours 11 O at 2.67–3.25 Å
K ×8 at 0.6316 0.0187 0.0893; neighbours 8 O at 2.67–3.29 Å
Tb ×4 at 0.9564 0.2500 0.5866; neighbours 6 O at 2.21–2.32 Å
Ge ×4 at 0.7434 0.2500 0.9136; neighbours 4 O at 1.71–1.78 Å
Ge ×8 at 0.8996 0.0985 0.0901; neighbours 4 O at 1.72–1.79 Å
H ×8 at 0.9275 0.9309 0.1167; neighbours 1 O at 0.99 Å
O ×4 at 0.7945 0.2500 0.6555; neighbours 1 Ge at 1.71 Å, 1 Tb at 2.25 Å, 1 K at 2.67 Å
O ×4 at 0.6185 0.2500 0.9261; neighbours 1 Ge at 1.71 Å, 1 Tb at 2.21 Å, 4 K at 2.98–3.29 Å
O ×8 at 0.8677 0.9705 0.0854; neighbours 1 H at 0.99 Å, 1 Ge at 1.79 Å, 4 K at 3.00–3.29 Å
O ×8 at 0.9587 0.1256 0.3338; neighbours 1 Ge at 1.72 Å, 1 Tb at 2.27 Å, 3 K at 2.78–3.25 Å
O ×8 at 0.7797 0.1473 0.0784; neighbours 2 Ge at 1.77 Å, 2 K at 2.67–3.23 Å
O ×8 at 0.9666 0.1295 0.8576; neighbours 1 Ge at 1.73 Å, 1 Tb at 2.32 Å, 2 K at 2.91–3.06 Å
Volume 279.1 Å³ per formula unit, formation energy −4049 kJ/mol

---

H8Ge7N2O15
Space group C2/c (No. 15), 128 atoms in the conventional cell
Cell: a = 12.973 Å, b = 7.257 Å, c = 15.104 Å, β = 103.45 °
Ge ×8 at 0.0446 0.6031 0.3532; neighbours 4 O at 1.71–1.77 Å
Ge ×8 at 0.1842 0.5502 0.1234; neighbours 4 O at 1.71–1.78 Å
Ge ×8 at 0.2604 0.4757 0.3367; neighbours 4 O at 1.72–1.75 Å
Ge ×4 at 0.2500 0.2500 0.0000; neighbours 6 O at 1.86–1.91 Å
H ×8 at 0.0594 0.9889 0.4183; neighbours 1 N at 1.04 Å
H ×8 at 0.0721 0.2073 0.3825; neighbours 1 N at 1.02 Å
H ×8 at 0.0852 0.1624 0.4918; neighbours 1 N at 1.03 Å
H ×8 at 0.0351 0.1564 0.0792; neighbours 1 N at 1.03 Å
N ×8 at 0.0439 0.1272 0.4275; neighbours 4 H at 1.02 Å
O ×8 at 0.1063 0.7610 0.4320; neighbours 2 Ge at 1.71–1.91 Å
O ×8 at 0.0555 0.4723 0.1176; neighbours 2 Ge at 1.75 Å
O ×8 at 0.1277 0.4227 0.3331; neighbours 2 Ge at 1.75 Å
O ×8 at 0.1593 0.7916 0.1154; neighbours 2 Ge at 1.74–1.78 Å
O ×8 at 0.2669 0.9937 0.4690; neighbours 2 Ge at 1.71–1.86 Å
O ×8 at 0.2243 0.0098 0.2740; neighbours 2 Ge at 1.74 Å
O ×8 at 0.1977 0.1713 0.1006; neighbours 2 Ge at 1.72–1.89 Å
O ×4 at 0.5000 0.2192 0.2500; neighbours 2 Ge at 1.75 Å
Volume 345.7 Å³ per formula unit, formation energy −4605 kJ/mol

---

HGe7N3O20
Space group P1 (No. 1), 31 atoms in the conventional cell
Cell: a = 7.007 Å, b = 7.846 Å, c = 8.486 Å, α = 90.39 °, β = 91.33 °, γ = 92.07 °
Ge ×1 at 0.9960 0.5177 0.5057; neighbours 4 O at 1.71–1.74 Å
Ge ×1 at 0.4965 0.5073 0.0061; neighbours 4 O at 1.74–1.76 Å
Ge ×1 at 0.4876 0.0244 0.5214; neighbours 4 O at 1.73–1.76 Å
Ge ×1 at 0.6699 0.3162 0.7216; neighbours 4 O at 1.73–1.75 Å
Ge ×1 at 0.6291 0.6739 0.3320; neighbours 4 O at 1.71–1.76 Å
Ge ×1 at 0.3214 0.3515 0.3125; neighbours 4 O at 1.72–1.76 Å
Ge ×1 at 0.3533 0.7229 0.7123; neighbours 4 O at 1.70–1.85 Å
H ×1 at 0.4462 0.4362 0.5717; neighbours 1 O at 0.97 Å
N ×1 at 0.9909 0.0106 0.4335
N ×1 at 0.0405 0.7226 0.0694; neighbours 1 O at 1.15 Å
N ×1 at 0.4224 0.0116 0.0227
O ×1 at 0.1344 0.7727 0.1738; neighbours 1 N at 1.15 Å
O ×1 at 0.0091 0.1928 0.8886; neighbours 1 O at 1.27 Å
O ×1 at 0.7154 0.7557 0.7732; neighbours 1 O at 1.34 Å
O ×1 at 0.9930 0.1399 0.0289; neighbours 2 O at 1.26 Å
O ×1 at 0.8745 0.4194 0.6546; neighbours 2 Ge at 1.71–1.73 Å
O ×1 at 0.6614 0.3737 0.9214; neighbours 2 Ge at 1.75 Å
O ×1 at 0.6795 0.1142 0.6331; neighbours 2 Ge at 1.75 Å
O ×1 at 0.8610 0.6572 0.3984; neighbours 2 Ge at 1.72 Å
O ×1 at 0.6255 0.6509 0.1288; neighbours 2 Ge at 1.73 Å
O ×1 at 0.5460 0.8682 0.3860; neighbours 2 Ge at 1.71–1.74 Å
O ×1 at 0.0884 0.3794 0.3678; neighbours 2 Ge at 1.73 Å
O ×1 at 0.3402 0.3733 0.1109; neighbours 2 Ge at 1.73–1.75 Å
O ×1 at 0.3843 0.1563 0.3834; neighbours 2 Ge at 1.72 Å
O ×1 at 0.1882 0.6354 0.5821; neighbours 2 Ge at 1.70 Å
O ×1 at 0.3447 0.6408 0.8993; neighbours 2 Ge at 1.72–1.76 Å
O ×1 at 0.3405 0.9392 0.6695; neighbours 2 Ge at 1.74–1.76 Å
O ×1 at 0.4844 0.5030 0.3985; neighbours 2 Ge at 1.76 Å
O ×1 at 0.4376 0.3758 0.6714; neighbours 1 H at 0.97 Å, 1 Ge at 1.75 Å
O ×1 at 0.6034 0.6874 0.6574; neighbours 1 O at 1.34 Å, 1 Ge at 1.85 Å
O ×1 at 0.8344 0.0698 0.0641; neighbours 1 O at 1.26 Å
Volume 466.1 Å³ per formula unit, formation energy −2507 kJ/mol

---

Na3H11GeO9
Space group Pbca (No. 61), 192 atoms in the conventional cell
Cell: a = 11.080 Å, b = 13.021 Å, c = 11.710 Å
Na ×8 at 0.1316 0.8683 0.8262; neighbours 7 O at 2.34–2.90 Å
Na ×8 at 0.1052 0.0817 0.6808; neighbours 6 O at 2.28–2.70 Å
Na ×8 at 0.8703 0.1743 0.8298; neighbours 6 O at 2.33–2.95 Å
Ge ×8 at 0.1233 0.1306 0.9819; neighbours 4 O at 1.73–1.80 Å
H ×8 at 0.9957 0.0055 0.8853; neighbours 1 O at 1.00 Å
H ×8 at 0.0072 0.7177 0.9269; neighbours 1 O at 0.98 Å
H ×8 at 0.1273 0.6558 0.9061; neighbours 1 O at 1.00 Å
H ×8 at 0.1472 0.3077 0.6961; neighbours 1 O at 0.99 Å
H ×8 at 0.1575 0.2595 0.8174; neighbours 1 O at 0.99 Å
H ×8 at 0.2036 0.5271 0.8302; neighbours 1 O at 0.98 Å
H ×8 at 0.1592 0.4680 0.7139; neighbours 1 O at 0.98 Å
H ×8 at 0.2555 0.9578 0.9958; neighbours 1 O at 0.99 Å
H ×8 at 0.3020 0.8396 0.9859; neighbours 1 O at 1.00 Å
H ×8 at 0.8668 0.3980 0.9243; neighbours 1 O at 0.99 Å
H ×8 at 0.9939 0.3516 0.8950; neighbours 1 O at 0.98 Å
O ×8 at 0.0377 0.0723 0.8690; neighbours 1 H at 1.00 Å, 1 Ge at 1.80 Å, 3 Na at 2.33–2.90 Å
O ×8 at 0.2714 0.0875 0.9664; neighbours 1 Ge at 1.74 Å
O ×8 at 0.0686 0.1010 0.1165; neighbours 1 Ge at 1.73 Å, 1 Na at 2.35 Å
O ×8 at 0.0974 0.2602 0.9521; neighbours 1 Ge at 1.75 Å
O ×8 at 0.0600 0.6921 0.8659; neighbours 2 H at 0.98–1.00 Å, 3 Na at 2.39–2.47 Å
O ×8 at 0.1955 0.2582 0.7409; neighbours 2 H at 0.99 Å, 3 Na at 2.37–2.60 Å
O ×8 at 0.2219 0.5099 0.7508; neighbours 2 H at 0.98 Å, 3 Na at 2.28–2.61 Å
O ×8 at 0.2342 0.8855 0.0109; neighbours 2 H at 0.99–1.00 Å, 3 Na at 2.33–2.70 Å
O ×8 at 0.9287 0.3935 0.8631; neighbours 2 H at 0.98 Å, 3 Na at 2.34–2.95 Å
Volume 211.2 Å³ per formula unit, formation energy −3301 kJ/mol


H18Ge7O23 polymorphs (±30 kJ/mol)

1) P1, 457.1 Å³ per formula unit, relative energy 26.5 kJ/mol; a = 7.672 Å, b = 7.714 Å, c = 7.725 Å, α = 90.8 °, β = 90.8 °, γ = 90.5 °
   Ge: 4 to 6 O at 1.70–2.05 Å, 0 to 1 Ge at 2.86 Å
   H: 1 O at 0.96–1.04 Å
   O: 0 to 3 Ge at 1.70–2.05 Å, 0 to 3 H at 0.96–1.04 Å

2) P1, 456.0 Å³ per formula unit, relative energy 20.5 kJ/mol; a = 7.636 Å, b = 7.701 Å, c = 7.759 Å, α = 90.8 °, β = 90.2 °, γ = 91.7 °
   Ge: 4 to 6 O at 1.71–2.15 Å
   H: 1 O at 0.96–1.05 Å
   O: 0 to 3 Ge at 1.71–2.15 Å, 0 to 3 H at 0.96–1.05 Å

3) P1, 458.4 Å³ per formula unit, relative energy 0.0 kJ/mol; a = 7.627 Å, b = 7.734 Å, c = 7.774 Å, α = 91.5 °, β = 90.7 °, γ = 90.6 °
   Ge: 4 to 6 O at 1.71–2.15 Å
   H: 1 O at 0.96–1.07 Å
   O: 0 to 3 Ge at 1.71–2.15 Å, 0 to 3 H at 0.96–1.07 Å


Crystal structure (±0.03 eV/atom)

K3NaSi3Ge2O12
Space group R-3c (No. 167), 126 atoms in the conventional cell
Cell: a = 8.893 Å, c = 21.117 Å
K ×18 at 0.6569 0.0000 0.2500; neighbours 10 O at 2.47–3.09 Å, 2 Si at 2.86 Å
Na ×6 at 0.3333 0.6667 0.1667; neighbours 6 O at 2.40 Å
Si ×18 at 0.2940 0.0000 0.2500; neighbours 4 O at 1.63 Å, 2 K at 2.86 Å
Ge ×12 at 0.3333 0.6667 0.0208; neighbours 6 O at 1.87–1.95 Å
O ×36 at 0.5258 0.6881 0.9771; neighbours 1 Si at 1.63 Å, 1 Ge at 1.87 Å, 3 K at 2.60–3.09 Å
O ×36 at 0.3462 0.5024 0.0787; neighbours 1 Si at 1.64 Å, 1 Ge at 1.95 Å, 1 Na at 2.40 Å, 2 K at 2.47–2.59 Å
Volume 241.1 Å³ per formula unit, formation energy -2.466 eV/atom
Same arrangement of atoms: K3NaSn2Si3O12, K3NaTi2Si3O12


KGeN polymorphs (±1.9 kJ/mol)

1) P6_3mc, 49.6 Å³ per formula unit, energy above the lowest 0.3 kJ/mol
   K: 3 N at 2.71 Å
   Ge: 3 N at 2.03 Å
   N: 3 Ge at 2.03 Å, 3 K at 2.71 Å

2) R3m, 49.5 Å³ per formula unit, energy above the lowest 0.0 kJ/mol
   K: 3 N at 2.71 Å
   Ge: 3 N at 2.03 Å
   N: 3 Ge at 2.03 Å, 3 K at 2.71 Å


KAGeS4 (P2_1), A = La, Nd, Eu, Gd and Tb (±0.7 kcal/mol per atom)

compound  a (Å)  b (Å)  c (Å)  β (°)  volume per formula unit (Å³)  A–S distance (Å)  formation energy from the elements (kcal/mol)
KLaGeS4   6.651  6.678  8.610  107.7  182.2                         2.90              -245
KNdGeS4   6.554  6.658  8.559  107.8  177.8                         2.84              -240
KEuGeS4   6.513  6.640  8.556  107.9  176.1                         2.81              -216
KGdGeS4   6.480  6.627  8.539  108.0  174.4                         2.80              -237
KTbGeS4   6.458  6.618  8.522  108.0  173.2                         2.78              -238


KGe polymorphs (±1.3 kJ/mol)

a) I4_1/acd, 61.1 Å³ per formula unit, relative energy 1.4 kJ/mol
   K: 8 Ge at 3.52–3.58 Å, 8 K at 3.59–4.62 Å
   K: 6 Ge at 3.48–3.63 Å, 7 K at 3.59–4.51 Å
   Ge: 3 Ge at 2.58 Å, 7 K at 3.48–3.63 Å
b) Fm-3m, 80.4 Å³ per formula unit, relative energy 198.9 kJ/mol
   K: 6 Ge at 3.43 Å, 12 K at 4.84 Å
   Ge: 6 K at 3.43 Å
c) P-43n, 63.5 Å³ per formula unit, relative energy 0.0 kJ/mol
   K: 6 Ge at 3.34–3.56 Å, 9 K at 3.66–4.63 Å
   K: 6 Ge at 3.47–3.57 Å, 9 K at 3.66–4.63 Å
   Ge: 3 Ge at 2.56–2.59 Å, 6 K at 3.34–3.57 Å
   Ge: 3 Ge at 2.57 Å, 6 K at 3.46 Å